Mixtures of solids and their lowest-energy products at 0 K (computed, machine-learned potential)

ThF4 + 4 Cs ⟶ Th + 4 CsF   -107 ± 17 kJ/mol
2 Tl2O3 + 6 Cu ⟶ Cu2O + Tl2O + 2 TlCu2O2   -182 ± 30 kJ/mol
3 AgCl + Bi ⟶ 3 Ag + BiCl3   -6 ± 13 kJ/mol
Tb2Se3 + 2 Gd ⟶ Tb + 2 GdSe + TbSe   -146 ± 30 kJ/mol
TlF + DyF3: no products of lower energy found
MgCl2 + Hg2Cl2: no products of lower energy found
NdBr3 + ScBr3: no products of lower energy found
TiF4 + YF3: no products of lower energy found
SbCl5 + MgCl2: no products of lower energy found
BaF2 + Cd: no products of lower energy found


CdO + UO3 = CdUO4   -0.46 ± 0.1 eV
FeF3 + CoF2: no products of lower energy found
ScI3 + BeI2: no products of lower energy found
PdF4 + CeF3 = CeF4 + PdF3   -1.38 ± 0.07 eV
NdI3 + Pt: no products of lower energy found
ErCl3 + U: no products of lower energy found
BiBr3 + OsBr4: no products of lower energy found
SmF3 + 4 Al = AlF3 + SmAl3   -0.12 ± 0.16 eV
MnCl2 + AcCl3: no products of lower energy found
PbBr2 + Eu = Pb + EuBr2   -4.51 ± 0.08 eV


PI3 + TbI3: no products of lower energy found
PdCl2 + MnCl2: no products of lower energy found
XeF6 + HoF3: no products of lower energy found
EuBr2 + NaBr: no products of lower energy found


TcO2 + TiO2: no products of lower energy found
BaCl2 + PrCl3: no products of lower energy found
RuCl3 + PdCl2: no products of lower energy found


AlI3 + DyI3: no products of lower energy found
ZnTe + EuTe: no products of lower energy found


LuI3 + Zn: no products of lower energy found

SmF3 + Ir: no products of lower energy found

CdI2 + IrI3: no products of lower energy found

3 CoI2 + 2 Cr -> 3 Co + 2 CrI3
Formation energies (eV): CoI2 -0.904; Cr 0.000; Co 0.000; CrI3 -2.350.
ΔE = 3×(0.000) + 2×(-2.350) − 3×(-0.904) − 2×(0.000) ≈ -1.99 ± 0.2 eV

CdCl2 + Sn: no products of lower energy found

2 BiCl3 + 3 In -> 2 Bi + 3 InCl2
Formation energies (eV): BiCl3 -4.024; In 0.000; Bi 0.000; InCl2 -3.636.
ΔE = 2×(0.000) + 3×(-3.636) − 2×(-4.024) − 3×(0.000) ≈ -2.86 ± 0.2 eV